Crystal structures of PrAlO3 (computed, machine-learned potential, ±0.8 kcal/mol)

A) Pm-3m, 51.9 Å³ per formula unit, relative energy 1.3 kcal/mol
   Pr: 12 O at 2.64 Å
   Al: 6 O at 1.87 Å
   O: 2 Al at 1.87 Å, 4 Pr at 2.64 Å

B) R-3c, 52.4 Å³ per formula unit, relative energy 0.0 kcal/mol
   Pr: 12 O at 2.42–2.89 Å
   Al: 6 O at 1.89 Å
   O: 2 Al at 1.89 Å, 4 Pr at 2.42–2.89 Å

Crystal structures of PrAsO4 (±0.9 kcal/mol)

1) I4_1/a, 75.6 Å³ per formula unit, relative energy 0.0 kcal/mol; a = 5.107 Å, c = 11.586 Å; origin choice 2
   Pr (0.500, 0.750, 0.125): 8 O at 2.45–2.48 Å
   As (0.000, 0.250, 0.125): 4 O at 1.69 Å
   O (0.865, 0.005, 0.203): 1 As at 1.69 Å, 2 Pr at 2.45–2.48 Å

2) I4_1/amd, 85.2 Å³ per formula unit, relative energy 2.0 kcal/mol; a = 7.265 Å, c = 6.455 Å; origin choice 2
   Pr (0.500, 0.250, 0.625): 8 O at 2.40–2.51 Å
   As (0.000, 0.250, 0.375): 4 O at 1.68 Å
   O (0.000, 0.428, 0.208): 1 As at 1.68 Å, 2 Pr at 2.40–2.51 Å